Isostructural Li5AHO4, A = Fe, Co, Ni and Cu, Pnma (No. 62) (computed, from a machine-learned potential, ±0.05 eV/atom)

| compound | a (Å) | b (Å) | c (Å) | volume per formula unit (Å³) | energy of formation (eV/atom) |
| --- | --- | --- | --- | --- | --- |
| Li5FeHO4 | 8.752 | 8.928 | 10.494 | 102.5 | -1.834 |
| Li5CoHO4 | 8.734 | 8.860 | 10.431 | 100.9 | -1.778 |
| Li5NiHO4 | 8.675 | 8.879 | 10.366 | 99.8 | -1.741 |
| Li5CuHO4 | 8.779 | 8.734 | 10.461 | 100.3 | -1.692 |

---

Isostructural Li6JB3O9, J = Nd, Sm, Eu, Gd, Ho, Er and Tm, P2_1/c (No. 14) (±0.03 eV per atom)

| compound | a (Å) | b (Å) | c (Å) | β (°) | volume per formula unit (Å³) | J–O distance (Å) | energy of formation (eV per formula unit) |
| --- | --- | --- | --- | --- | --- | --- | --- |
| Li6NdB3O9 | 7.238 | 16.463 | 6.703 | 105.5 | 192.4 | 2.36 | -52.27 |
| Li6SmB3O9 | 7.211 | 16.398 | 6.672 | 105.5 | 190.1 | 2.34 | -52.35 |
| Li6EuB3O9 | 7.201 | 16.368 | 6.659 | 105.4 | 189.1 | 2.33 | -51.47 |
| Li6GdB3O9 | 7.186 | 16.347 | 6.648 | 105.4 | 188.2 | 2.31 | -52.41 |
| Li6HoB3O9 | 7.138 | 16.276 | 6.605 | 105.3 | 185.0 | 2.28 | -52.70 |
| Li6ErB3O9 | 7.127 | 16.256 | 6.594 | 105.3 | 184.2 | 2.27 | -52.76 |
| Li6TmB3O9 | 7.114 | 16.238 | 6.579 | 105.3 | 183.3 | 2.26 | -52.72 |

---

Isostructural Li6CrLC2P2O14, L = V, Mn, Fe and Co, Pm (No. 6) (±3 kJ/mol per atom)

| compound | a (Å) | b (Å) | c (Å) | β (°) | formation energy from the elements (kJ/mol) |
| --- | --- | --- | --- | --- | --- |
| Li6CrVC2P2O14 | 4.883 | 6.406 | 8.498 | 96.0 | -5759 |
| Li6CrMnC2P2O14 | 4.896 | 6.380 | 8.569 | 96.1 | -5770 |
| Li6CrFeC2P2O14 | 4.907 | 6.327 | 8.523 | 96.2 | -5638 |
| Li6CrCoC2P2O14 | 4.894 | 6.326 | 8.485 | 95.9 | -5602 |

---

Isostructural Li6MnQC2P2O14, Q = V, Fe, Co and Ni, Pm (No. 6) (±0.03 eV/atom)

compound	a (Å)	b (Å)	c (Å)	β (°)	Q–O distance (Å)	formation energy from the elements (eV/atom)
Li6MnVC2P2O14	4.891	6.468	8.441	96.5	2.06	-2.327
Li6MnFeC2P2O14	4.914	6.386	8.473	96.8	2.02	-2.277
Li6MnCoC2P2O14	4.901	6.391	8.430	96.3	2.03	-2.263
Li6MnNiC2P2O14	4.889	6.383	8.387	96.0	2.02	-2.260